MgFe6O4F8 polymorphs (calculated, ±3 kcal/mol)

A) P1, 217.2 Å³ per formula unit, energy above the lowest 14.3 kcal/mol
   Mg: 2 O at 1.99–2.03 Å, 4 F at 2.01–2.17 Å
   Fe: 1 to 3 O at 1.84–1.95 Å, 2 to 5 F at 1.95–2.43 Å
   O: 2 to 3 Fe at 1.84–1.95 Å, 0 to 1 Mg at 1.99–2.03 Å
   F: 2 to 3 Fe at 1.95–2.43 Å, 0 to 1 Mg at 2.01–2.17 Å
B) P1, 220.3 Å³ per formula unit, energy above the lowest 0.0 kcal/mol
   Mg: 1 O at 1.95 Å, 5 F at 1.95–2.03 Å
   Fe: 1 to 3 O at 1.84–2.08 Å, 3 to 5 F at 1.98–2.44 Å
   O: 3 Fe at 1.84–2.08 Å, 0 to 1 Mg at 1.95 Å
   F: 0 to 1 Mg at 1.95–2.03 Å, 2 to 3 Fe at 1.98–2.44 Å